Bond lengths by coordination number (calculated)

{"bond": "K(I)–Br", "neighbours": "6", "average length, median (Å)": "3.03", "average length, middle 80% (Å)": "3.01–3.06", "crystals": "14", "example": "Cs2KScBr6"}
{"bond": "K(I)–Br", "neighbours": "12", "average length, median (Å)": "3.92", "average length, middle 80% (Å)": "3.74–4.09", "crystals": "19", "example": "CsK2AlBr6"}

---

bond,neighbours,"average length, median (Å)","average length, middle 80% (Å)",crystals,example
K–Br,6,3.04,3.01–3.19,42,Cs2KSbBr6
K–Br,7,3.36,3.32–3.60,4,K2ZnBr4
K–Br,8,3.35,3.31–3.48,15,KBr
K–Br,10,3.59,3.52–3.61,7,KSn2Br5
K–Br,12,3.89,3.72–4.09,111,K2LiTaBr6

---

| bond | neighbours | average length, median (Å) | average length, middle 80% (Å) | crystals | example |
| --- | --- | --- | --- | --- | --- |
| K(I)–F | 6 | 2.52 | 2.43–2.59 | 25 | Rb2KGaF6 |
| K(I)–F | 7 | 2.69 | 2.66–2.78 | 4 | KGaF4 |
| K(I)–F | 8 | 2.74 | 2.67–2.87 | 8 | KYF4 |
| K(I)–F | 9 | 2.80 | 2.67–2.95 | 11 | KLiBeF4 |
| K(I)–F | 10 | 2.82 | 2.66–2.98 | 7 | KSc2F7 |
| K(I)–F | 12 | 3.01 | 2.79–3.27 | 41 | K2LiGaF6 |

---

| bond | neighbours | average length, median (Å) | average length, middle 80% (Å) | crystals | example |
| --- | --- | --- | --- | --- | --- |
| K–I | 6 | 3.25 | 3.23–3.49 | 38 | K3I2Br |
| K–I | 7 | 3.55 | 3.52–3.62 | 4 | K5Dy3I12 |
| K–I | 8 | 3.73 | 3.60–3.75 | 13 | KCaI3 |
| K–I | 12 | 4.20 | 4.03–4.32 | 86 | RbK2AlI6 |